## Relaxed crystal structures (calculated, from a machine-learned potential, ±5 kJ/mol per atom)

CaMgGe
Space group Pnma (No. 62), 12 atoms in the conventional cell
Cell: a = 7.478 Å, b = 4.434 Å, c = 8.332 Å
Ca ×4 at 0.9798 0.2500 0.6803; neighbours 5 Ge at 3.09–3.21 Å, 6 Mg at 3.32–3.49 Å, 4 Ca at 3.75–3.91 Å
Mg ×4 at 0.8567 0.2500 0.0628; neighbours 4 Ge at 2.75–2.84 Å, 2 Mg at 3.26 Å, 6 Ca at 3.32–3.49 Å
Ge ×4 at 0.2310 0.2500 0.1157; neighbours 4 Mg at 2.75–2.84 Å, 5 Ca at 3.09–3.21 Å
Volume 69.1 Å³ per formula unit, formation energy -179 kJ/mol

CaMgGeO4
Space group Pnma (No. 62), 28 atoms in the conventional cell
Cell: a = 11.218 Å, b = 6.362 Å, c = 4.976 Å
Ca ×4 at 0.7259 0.2500 0.0119; neighbours 6 O at 2.29–2.44 Å
Mg ×4 at 0.5000 0.5000 0.5000; neighbours 6 O at 2.10–2.16 Å
Ge ×4 at 0.9200 0.2500 0.5791; neighbours 4 O at 1.73–1.77 Å
O ×8 at 0.3527 0.4679 0.7647; neighbours 1 Ge at 1.76 Å, 1 Mg at 2.12 Å, 2 Ca at 2.29–2.42 Å
O ×4 at 0.4426 0.7500 0.2554; neighbours 1 Ge at 1.77 Å, 2 Mg at 2.10 Å, 1 Ca at 2.31 Å
O ×4 at 0.9207 0.2500 0.2313; neighbours 1 Ge at 1.73 Å, 2 Mg at 2.16 Å, 1 Ca at 2.44 Å
Volume 88.8 Å³ per formula unit, formation energy -1913 kJ/mol

CaMnGe
Space group P4/nmm (No. 129), 6 atoms in the conventional cell, origin choice 2
Cell: a = 4.225 Å, c = 7.192 Å
Ca ×2 at 0.2500 0.2500 0.3368; neighbours 5 Ge at 3.10–3.19 Å, 4 Mn at 3.21 Å, 8 Ca at 3.80–4.22 Å
Mn ×2 at 0.2500 0.7500 0.0000; neighbours 4 Ge at 2.64 Å, 4 Mn at 2.99 Å, 4 Ca at 3.21 Å
Ge ×2 at 0.2500 0.2500 0.7798; neighbours 4 Mn at 2.64 Å, 5 Ca at 3.10–3.19 Å
Volume 64.2 Å³ per formula unit, formation energy -147 kJ/mol
Same arrangement of atoms: KMnSb

Ca3Mn2Ge3O12
Space group I4_1/a (No. 88), 160 atoms in the conventional cell, origin choice 2
Cell: a = 12.258 Å, c = 12.315 Å
Ca ×16 at 0.7524 0.1248 0.4996; neighbours 8 O at 2.33–2.56 Å
Ca ×8 at 0.5000 0.7500 0.8722; neighbours 8 O at 2.38–2.52 Å
Mn ×8 at 0.7500 0.2500 0.2500; neighbours 6 O at 1.93–2.14 Å
Mn ×8 at 0.7500 0.2500 0.7500; neighbours 6 O at 1.91–2.13 Å
Ge ×16 at 0.7535 0.3751 0.4921; neighbours 4 O at 1.74–1.78 Å
Ge ×4 at 0.0000 0.7500 0.3750; neighbours 4 O at 1.77 Å
Ge ×4 at 0.5000 0.2500 0.3750; neighbours 4 O at 1.76 Å
O ×16 at 0.7127 0.3941 0.7960; neighbours 1 Ge at 1.78 Å, 1 Mn at 1.91 Å, 2 Ca at 2.42–2.56 Å
O ×16 at 0.7807 0.9114 0.8096; neighbours 1 Ge at 1.74 Å, 1 Mn at 2.14 Å, 2 Ca at 2.33–2.42 Å
O ×16 at 0.6992 0.2856 0.5881; neighbours 1 Ge at 1.75 Å, 1 Mn at 2.13 Å, 2 Ca at 2.34–2.52 Å
O ×16 at 0.4521 0.3513 0.4641; neighbours 1 Ge at 1.76 Å, 1 Mn at 1.97 Å, 2 Ca at 2.38–2.56 Å
O ×16 at 0.8041 0.7823 0.6061; neighbours 1 Ge at 1.77 Å, 1 Mn at 1.93 Å, 2 Ca at 2.41–2.45 Å
O ×16 at 0.0514 0.8477 0.4671; neighbours 1 Ge at 1.77 Å, 1 Mn at 2.01 Å, 2 Ca at 2.40–2.46 Å
Volume 231.3 Å³ per formula unit, formation energy -4942 kJ/mol
Same arrangement of atoms: Cd3Mn2Ge3O12, Cd3V2Ge3O12, Ca3Mn2Si3O12, Ca3Sn2Si3O12

CaGe7N10
Space group Pc (No. 7), 36 atoms in the conventional cell
Cell: a = 7.127 Å, b = 7.139 Å, c = 10.137 Å, β = 105.23 °
Ca ×2 at 0.9069 0.4889 0.6362; neighbours 5 N at 2.42–3.19 Å
Ge ×2 at 0.5451 0.4732 0.8267; neighbours 4 N at 1.78–1.89 Å, 1 Ge at 2.71 Å
Ge ×2 at 0.3481 0.5251 0.0191; neighbours 4 N at 1.77–1.90 Å, 1 Ge at 2.71 Å
Ge ×2 at 0.1132 0.8939 0.0752; neighbours 4 N at 1.80–1.87 Å
Ge ×2 at 0.6654 0.8653 0.9938; neighbours 4 N at 1.80–1.84 Å
Ge ×2 at 0.8517 0.1253 0.8131; neighbours 4 N at 1.80–1.89 Å
Ge ×2 at 0.2991 0.1234 0.8841; neighbours 4 N at 1.81–1.83 Å
Ge ×2 at 0.4876 0.8693 0.6890; neighbours 4 N at 1.81–1.83 Å
N ×2 at 0.7696 0.3604 0.8295; neighbours 2 Ge at 1.78 Å, 2 Ca at 2.58–3.19 Å
N ×2 at 0.5750 0.6259 0.9818; neighbours 3 Ge at 1.82–1.90 Å, 1 Ca at 2.60 Å
N ×2 at 0.3185 0.3748 0.8637; neighbours 3 Ge at 1.82–1.89 Å
N ×2 at 0.1406 0.6530 0.0318; neighbours 2 Ge at 1.77–1.80 Å, 1 Ca at 2.42 Å
N ×2 at 0.2882 0.0031 0.7250; neighbours 3 Ge at 1.81–1.85 Å
N ×2 at 0.4566 0.6179 0.6731; neighbours 3 Ge at 1.81–1.86 Å
N ×2 at 0.8875 0.8726 0.1345; neighbours 3 Ge at 1.83–1.89 Å, 1 Ca at 2.58 Å
N ×2 at 0.0813 0.0805 0.9432; neighbours 3 Ge at 1.83–1.86 Å
N ×2 at 0.7081 0.9147 0.8259; neighbours 3 Ge at 1.83 Å
N ×2 at 0.4998 0.0407 0.0237; neighbours 3 Ge at 1.80–1.83 Å
Volume 248.8 Å³ per formula unit, formation energy -370 kJ/mol

CaGeN2
Space group I-42d (No. 122), 16 atoms in the conventional cell
Cell: a = 5.418 Å, c = 7.110 Å
Ca ×4 at 0.0000 0.0000 0.5000; neighbours 8 N at 2.41–3.13 Å
Ge ×4 at 0.0000 0.5000 0.2500; neighbours 4 N at 1.86 Å
N ×8 at 0.7500 0.8297 0.8750; neighbours 2 Ge at 1.86 Å, 4 Ca at 2.41–3.13 Å
Volume 52.2 Å³ per formula unit, formation energy -293 kJ/mol


## Isostructural Ca3E2Ge3O12, E = Al, Ga and In, Ia-3d (No. 230) (±0.03 eV/atom)

- Ca3Al2Ge3O12: a 12.072 Å, volume per formula unit 219.9 Å³, E–O distance 1.92 Å, energy of formation -2.940 eV/atom
- Ca3Ga2Ge3O12: a 12.207 Å, volume per formula unit 227.4 Å³, E–O distance 1.98 Å, energy of formation -2.632 eV/atom
- Ca3In2Ge3O12: a 12.539 Å, volume per formula unit 246.4 Å³, E–O distance 2.14 Å, energy of formation -2.551 eV/atom


## Na6CaSi2Ge3P4O24 polymorphs (±7 meV/atom)

A) P1, 459.0 Å³ per formula unit, relative energy 1 meV/atom; a = 8.618 Å, b = 8.646 Å, c = 8.661 Å, α = 90.3 °, β = 119.6 °, γ = 119.8 °
   Na: 6 to 8 O at 2.18–2.91 Å
   Ca: 6 O at 2.16–2.42 Å
   Si: 4 O at 1.57–1.69 Å
   Ge: 6 O at 1.77–2.02 Å
   P: 4 O at 1.49–1.57 Å
   O: 0 to 1 Si at 1.57–1.69 Å, 0 to 1 Ge at 1.77–2.02 Å, 0 to 3 Na at 2.18–2.91 Å, 0 to 1 P at 1.49–1.57 Å, 0 to 1 Ca at 2.16–2.42 Å

B) P1, 458.1 Å³ per formula unit, relative energy 0 meV/atom; a = 8.624 Å, b = 8.640 Å, c = 21.254 Å, α = 89.9 °, β = 89.4 °, γ = 60.2 °
   Na: 6 to 9 O at 2.18–3.05 Å
   Ca: 6 to 7 O at 2.12–2.91 Å
   Si: 4 O at 1.56–1.68 Å
   Ge: 6 O at 1.78–2.15 Å
   P: 4 O at 1.48–1.59 Å
   O: 0 to 1 P at 1.48–1.59 Å, 0 to 1 Ca at 2.12–2.91 Å, 0 to 3 Na at 2.18–3.05 Å, 0 to 1 Ge at 1.78–2.15 Å, 0 to 1 Si at 1.56–1.68 Å